## Relaxed crystal structures (calculated, ±0.05 eV per atom)

### Na2LiTlF6
Space group Fm-3m (No. 225), 40 atoms in the conventional cell
Cell: a = 8.135 Å
Na ×8 at 0.7500 0.7500 0.2500; neighbours 12 F at 2.88 Å
Li ×4 at 0.0000 0.0000 0.5000; neighbours 6 F at 1.95 Å
Tl ×4 at 0.0000 0.5000 0.5000; neighbours 6 F at 2.11 Å
F ×24 at 0.0000 0.0000 0.2597; neighbours 1 Li at 1.95 Å, 1 Tl at 2.11 Å, 4 Na at 2.88 Å
Volume 134.6 Å³ per formula unit, formation energy -24.95 eV per formula unit

### Li2Fe2TiO5
Space group P-1 (No. 2), 20 atoms in the conventional cell
Cell: a = 4.093 Å, b = 5.962 Å, c = 7.815 Å, α = 103.04 °, β = 104.92 °, γ = 90.25 °
Li ×2 at 0.1892 0.1131 0.3894; neighbours 6 O at 1.98–2.28 Å
Li ×1 at 0.0000 0.5000 0.0000; neighbours 6 O at 2.05–2.13 Å
Li ×1 at 0.0000 0.0000 0.0000; neighbours 6 O at 2.03–2.20 Å
Ti ×2 at 0.4238 0.1863 0.7972; neighbours 6 O at 1.88–2.18 Å, 1 Fe at 2.82 Å
Fe ×2 at 0.7944 0.3778 0.5999; neighbours 6 O at 2.00–2.46 Å, 1 Ti at 2.82 Å
Fe ×2 at 0.6014 0.3041 0.1993; neighbours 6 O at 2.05–2.13 Å
O ×2 at 0.8961 0.1889 0.8081; neighbours 2 Ti at 1.91–2.18 Å, 3 Li at 2.03–2.07 Å, 1 Fe at 2.14 Å
O ×2 at 0.6923 0.0862 0.3868; neighbours 1 Ti at 1.88 Å, 3 Li at 2.03–2.28 Å, 2 Fe at 2.07–2.13 Å
O ×2 at 0.1083 0.3216 0.2142; neighbours 3 Fe at 2.00–2.05 Å, 3 Li at 2.02–2.20 Å
O ×2 at 0.3008 0.3669 0.6130; neighbours 1 Ti at 1.95 Å, 1 Li at 1.98 Å, 4 Fe at 2.05–2.46 Å
O ×1 at 0.5000 0.5000 0.0000; neighbours 2 Li at 2.05 Å, 2 Fe at 2.11 Å, 2 Ti at 2.12 Å
O ×1 at 0.5000 0.0000 0.0000; neighbours 2 Li at 2.05 Å, 2 Fe at 2.07 Å, 2 Ti at 2.09 Å
Volume 89.6 Å³ per formula unit, formation energy -22.41 eV per formula unit

### Mg2H6BP3O14
Space group P2_12_12_1 (No. 19), 104 atoms in the conventional cell
Cell: a = 7.053 Å, b = 8.556 Å, c = 16.283 Å
Mg ×4 at 0.8206 0.1709 0.3049; neighbours 6 O at 2.04–2.17 Å
Mg ×4 at 0.1784 0.3015 0.2083; neighbours 6 O at 2.04–2.13 Å
B ×4 at 0.6525 0.5834 0.4178; neighbours 4 O at 1.44–1.47 Å
P ×4 at 0.0147 0.4945 0.3632; neighbours 4 O at 1.51–1.57 Å
P ×4 at 0.8635 0.4718 0.0832; neighbours 4 O at 1.50–1.56 Å
P ×4 at 0.0499 0.0049 0.7344; neighbours 4 O at 1.51–1.58 Å
H ×4 at 0.6937 0.1016 0.4609; neighbours 1 O at 0.97 Å
H ×4 at 0.6925 0.3295 0.1623; neighbours 1 O at 1.02 Å
H ×4 at 0.5852 0.8085 0.4164; neighbours 1 O at 0.97 Å
H ×4 at 0.2617 0.7761 0.0436; neighbours 1 O at 0.97 Å
H ×4 at 0.7017 0.0111 0.0895; neighbours 1 O at 0.98 Å
H ×4 at 0.7929 0.3395 0.6306; neighbours 1 O at 0.99 Å
O ×4 at 0.7606 0.6330 0.0763; neighbours 1 H at 0.99 Å, 1 P at 1.56 Å
O ×4 at 0.6644 0.6323 0.2343; neighbours 1 P at 1.51 Å, 1 Mg at 2.05 Å
O ×4 at 0.1690 0.5006 0.4326; neighbours 1 H at 0.98 Å, 1 P at 1.57 Å
O ×4 at 0.2116 0.1551 0.8989; neighbours 1 H at 1.02 Å, 1 P at 1.55 Å
O ×4 at 0.5308 0.8638 0.6918; neighbours 1 P at 1.51 Å, 2 Mg at 2.06–2.14 Å
O ×4 at 0.0592 0.9404 0.5026; neighbours 1 B at 1.47 Å, 1 P at 1.52 Å
O ×4 at 0.0299 0.3419 0.3165; neighbours 1 P at 1.51 Å, 2 Mg at 2.08 Å
O ×4 at 0.3535 0.4878 0.2260; neighbours 1 P at 1.53 Å, 2 Mg at 2.04–2.05 Å
O ×4 at 0.0172 0.4757 0.1469; neighbours 1 P at 1.50 Å, 2 Mg at 2.13–2.17 Å
O ×4 at 0.6937 0.7454 0.4020; neighbours 1 H at 0.97 Å, 1 B at 1.44 Å, 1 Mg at 2.07 Å
O ×4 at 0.1542 0.1592 0.7457; neighbours 1 P at 1.52 Å, 1 Mg at 2.04 Å
O ×4 at 0.7867 0.8139 0.9223; neighbours 2 H at 0.97 Å, 1 Mg at 2.06 Å
O ×4 at 0.6699 0.5058 0.9141; neighbours 1 B at 1.47 Å, 1 P at 1.54 Å
O ×4 at 0.5119 0.5191 0.3601; neighbours 1 B at 1.47 Å, 1 P at 1.58 Å
Volume 245.6 Å³ per formula unit, formation energy -58.14 eV per formula unit


## Relaxed crystal structure (±0.05 eV/atom)

### Sr2NiN2
Space group I4/mmm (No. 139), 10 atoms in the conventional cell
Cell: a = 3.800 Å, c = 12.490 Å
Sr ×4; neighbours 5 N at 2.62–2.69 Å
Ni ×2; neighbours 2 N at 1.76 Å
N ×4; neighbours 1 Ni at 1.76 Å, 5 Sr at 2.62–2.69 Å
Volume 90.2 Å³ per formula unit, formation energy -0.613 eV/atom